# Crystal structures (calculated, ±0.05 eV per atom)

SrEuTe2
Space group R-3m (No. 166), 12 atoms in the conventional cell
Cell: a = 4.661 Å, c = 22.851 Å
Sr ×3 at 0.0000 0.0000 0.5000
Eu ×3 at 0.6667 0.3333 0.3333
Te ×6 at 0.6667 0.3333 0.5842
Volume 143.3 Å³ per formula unit, formation energy -8.04 eV per formula unit

---

SrEuTe2
Space group P4/mmm (No. 123), 4 atoms in the conventional cell
Cell: a = 4.004 Å, c = 8.010 Å
Sr ×1 at 0.5000 0.5000 0.5000
Eu ×1 at 0.5000 0.5000 0.0000
Te ×2 at 0.0000 0.0000 0.2481
Volume 128.4 Å³ per formula unit, formation energy -7.10 eV per formula unit

---

SrEuTl2
Space group Fm-3m (No. 225), 16 atoms in the conventional cell
Cell: a = 7.966 Å
Sr ×4 at 0.0000 0.5000 0.0000
Eu ×4 at 0.0000 0.0000 0.0000
Tl ×8 at 0.7500 0.7500 0.7500
Volume 126.4 Å³ per formula unit, formation energy -2.21 eV per formula unit

---

# Crystal structure (±5 kJ/mol per atom)

### SrYbEu2
Space group Fm-3m (No. 225), 16 atoms in the conventional cell
Cell: a = 9.048 Å
Sr ×4; neighbours 8 Eu at 3.92 Å, 6 Yb at 4.52 Å
Yb ×4; neighbours 8 Eu at 3.92 Å, 6 Sr at 4.52 Å
Eu ×8; neighbours 4 Sr at 3.92 Å, 4 Yb at 3.92 Å, 6 Eu at 4.52 Å
Volume 185.2 Å³ per formula unit, formation energy 8 kJ/mol